Relaxed crystal structure (calculated, ±0.03 eV per atom)

### SrGa2B2O7
Space group Cmcm (No. 63), 48 atoms in the conventional cell
Cell: a = 11.672 Å, b = 8.334 Å, c = 5.670 Å
Sr ×4 at 0.5000 0.8167 0.7500; neighbours 8 O at 2.58–3.11 Å
Ga ×8 at 0.7907 0.4151 0.2500; neighbours 4 O at 1.83–1.88 Å
B ×8 at 0.6092 0.4042 0.7500; neighbours 3 O at 1.35–1.39 Å
O ×4 at 0.5000 0.3366 0.7500; neighbours 2 B at 1.39 Å, 2 Sr at 3.11 Å
O ×8 at 0.8701 0.5000 0.5000; neighbours 2 Ga at 1.84 Å, 2 Sr at 2.58 Å
O ×8 at 0.6301 0.4344 0.2500; neighbours 1 B at 1.37 Å, 1 Ga at 1.88 Å, 1 Sr at 2.58 Å
O ×8 at 0.3001 0.3043 0.7500; neighbours 1 B at 1.35 Å, 1 Ga at 1.83 Å
Volume 137.9 Å³ per formula unit, formation energy -32.65 eV per formula unit